## Crystal structure (calculated, machine-learned potential, ±5 kJ/mol per atom)

SmIr2B2
Space group Fddd (No. 70), 40 atoms in the conventional cell, origin choice 2
Cell: a = 5.922 Å, b = 9.282 Å, c = 10.625 Å
Sm ×8 at 0.3750 0.8750 0.8750
B ×16 at 0.3750 0.5557 0.8750
Ir ×16 at 0.3750 0.8750 0.2463
Volume 73.0 Å³ per formula unit, formation energy −348 kJ/mol